## Reactions of solids, 0 K (calculated, from a machine-learned potential)

Y2Se3 + Gd2S3 → Y2S3 + Gd2Se3   -5 ± 30 kJ/mol
3 ZnF2 + 2 AlI3 → 3 ZnI2 + 2 AlF3   -758 ± 12 kJ/mol
K2S + CdTe → K2Te + CdS   -32 ± 14 kJ/mol